Crystal structure (computed, ±0.03 eV per atom)

### BaMn3Fe3O11
Space group Cmc2_1 (No. 36), 72 atoms in the conventional cell
Cell: a = 5.712 Å, b = 10.126 Å, c = 13.169 Å
Ba ×4 at 0.5000 0.8359 0.7507; neighbours 12 O at 2.77–2.94 Å
Mn ×8 at 0.2498 0.7501 0.5010; neighbours 6 O at 1.90–1.93 Å
Mn ×4 at 0.0000 0.5002 0.5010; neighbours 6 O at 1.91–2.14 Å
Fe ×4 at 0.0000 0.9993 0.6454; neighbours 6 O at 1.97–2.05 Å
Fe ×4 at 0.5000 0.5009 0.3565; neighbours 6 O at 1.97–2.05 Å
Fe ×4 at 0.5000 0.8282 0.2528; neighbours 5 O at 1.83–2.23 Å
O ×8 at 0.7718 0.9248 0.2510; neighbours 3 Fe at 1.83–2.05 Å, 2 Ba at 2.88–2.94 Å
O ×4 at 0.5000 0.6461 0.2510; neighbours 3 Fe at 1.84–2.02 Å, 2 Ba at 2.86 Å
O ×8 at 0.7375 0.9099 0.5764; neighbours 2 Mn at 1.90 Å, 1 Fe at 1.97 Å, 1 Ba at 2.77 Å
O ×4 at 0.5000 0.6782 0.5791; neighbours 2 Mn at 1.91 Å, 1 Fe at 2.01 Å, 1 Ba at 2.77 Å
O ×8 at 0.7626 0.5904 0.4255; neighbours 2 Mn at 1.90 Å, 1 Fe at 1.97 Å, 1 Ba at 2.77 Å
O ×4 at 0.0000 0.8220 0.4227; neighbours 2 Mn at 1.90 Å, 1 Fe at 2.01 Å, 1 Ba at 2.77 Å
O ×4 at 0.5000 0.8180 0.0835; neighbours 3 Mn at 1.92–2.14 Å, 1 Fe at 2.23 Å
O ×4 at 0.0000 0.6816 0.9181; neighbours 3 Mn at 1.93–2.14 Å, 1 Fe at 2.18 Å
Volume 190.4 Å³ per formula unit, formation energy -36.84 eV per formula unit

* * *

Crystal structure (±0.7 kcal/mol per atom)

LiMn2B2O6
Space group P1 (No. 1), 55 atoms in the conventional cell
Cell: a = 5.162 Å, b = 5.693 Å, c = 19.753 Å, α = 85.65 °, β = 83.98 °, γ = 88.99 °
Li ×1 at 0.3950 0.8996 0.8980
Li ×1 at 0.7917 0.9311 0.7057
Li ×1 at 0.0193 0.7143 0.3106
Li ×1 at 0.4335 0.3179 0.5152
Li ×1 at 0.6148 0.1256 0.1048
Mn ×1 at 0.1111 0.8808 0.4338
Mn ×1 at 0.1019 0.9023 0.1690
Mn ×1 at 0.2700 0.7112 0.7776
Mn ×1 at 0.2861 0.6681 0.0343
Mn ×1 at 0.5150 0.4591 0.6449
Mn ×1 at 0.5122 0.5045 0.3689
Mn ×1 at 0.7139 0.3459 0.9606
Mn ×1 at 0.6985 0.2766 0.2333
Mn ×1 at 0.9071 0.1497 0.8192
Mn ×1 at 0.9179 0.1055 0.5682
B ×1 at 0.3625 0.9583 0.6394
B ×1 at 0.8439 0.8462 0.9565
B ×1 at 0.5606 0.7704 0.2349
B ×1 at 0.7568 0.6164 0.8333
B ×1 at 0.0503 0.6020 0.5665
B ×1 at 0.9692 0.3728 0.4363
B ×1 at 0.2327 0.4046 0.1639
B ×1 at 0.4070 0.2225 0.7677
B ×1 at 0.1649 0.1777 0.0355
B ×1 at 0.6443 0.0068 0.3637
O ×1 at 0.7184 0.0390 0.9225
O ×1 at 0.0974 0.9854 0.6463
O ×1 at 0.1017 0.8364 0.9566
O ×1 at 0.4762 0.7967 0.6845
O ×1 at 0.7052 0.9255 0.1901
O ×1 at 0.8921 0.7761 0.7874
O ×1 at 0.4903 0.8225 0.3946
O ×1 at 0.9376 0.8028 0.5352
O ×1 at 0.2955 0.7747 0.2429
O ×1 at 0.4935 0.6166 0.8443
O ×1 at 0.3082 0.5767 0.5658
O ×1 at 0.6923 0.6135 0.2778
O ×1 at 0.8928 0.4554 0.8717
O ×1 at 0.1156 0.5263 0.3915
O ×1 at 0.6775 0.6654 0.9841
O ×1 at 0.3369 0.3306 0.9977
O ×1 at 0.8804 0.4226 0.5926
O ×1 at 0.0990 0.5999 0.1366
O ×1 at 0.2353 0.4016 0.7500
O ×1 at 0.7039 0.3762 0.4436
O ×1 at 0.4930 0.3908 0.1546
O ×1 at 0.6599 0.2316 0.7428
O ×1 at 0.1020 0.2169 0.4791
O ×1 at 0.5220 0.1077 0.5962
O ×1 at 0.0804 0.2199 0.1948
O ×1 at 0.2949 0.0300 0.8071
O ×1 at 0.5132 0.2029 0.3357
O ×1 at 0.9013 0.2067 0.0375
O ×1 at 0.9043 0.9909 0.3554
O ×1 at 0.2752 0.0049 0.0784
Volume 115.1 Å³ per formula unit, formation energy -602 kcal/mol